## Relaxed crystal structures (calculated, ±0.05 eV/atom)

ZrSO7
Space group Cc (No. 9), 36 atoms in the conventional cell
Cell: a = 6.463 Å, b = 7.852 Å, c = 10.880 Å, β = 102.63 °
Zr ×4; neighbours 6 O at 1.74–2.52 Å
S ×4; neighbours 4 O at 1.45–1.50 Å
O ×4; neighbours 1 O at 1.20 Å
O ×4; neighbours 1 O at 1.20 Å, 1 Zr at 2.51 Å
O ×4; neighbours 1 S at 1.50 Å, 1 Zr at 2.17 Å
O ×4; neighbours 1 S at 1.45 Å, 1 Zr at 2.52 Å
O ×4; neighbours 1 S at 1.47 Å, 1 Zr at 2.13 Å
O ×4; neighbours 1 S at 1.48 Å, 1 Zr at 2.14 Å
O ×4; neighbours 1 Zr at 1.74 Å
Volume 134.7 Å³ per formula unit, formation energy -1.675 eV/atom

CsSbN2
Space group Pbca (No. 61), 64 atoms in the conventional cell
Cell: a = 5.998 Å, b = 12.038 Å, c = 17.562 Å
Cs ×8; neighbours 9 N at 3.00–4.08 Å, 1 Sb at 3.55 Å
Cs ×8; neighbours 9 N at 3.09–4.08 Å, 1 Sb at 3.62 Å
Sb ×8; neighbours 4 N at 1.97 Å
Sb ×8; neighbours 4 N at 1.97 Å, 2 Cs at 3.55–3.62 Å
N ×8; neighbours 2 Sb at 1.97 Å, 5 Cs at 3.00–4.08 Å
N ×8; neighbours 2 Sb at 1.97 Å, 4 Cs at 3.02–3.67 Å
N ×8; neighbours 2 Sb at 1.98 Å, 5 Cs at 3.09–4.08 Å
N ×8; neighbours 2 Sb at 1.98 Å, 4 Cs at 3.03–3.52 Å
Volume 79.3 Å³ per formula unit, formation energy 0.237 eV/atom

CsSiI3
Space group R3m (No. 160), 15 atoms in the conventional cell
Cell: a = 8.161 Å, c = 10.430 Å
Cs ×3; neighbours 12 I at 4.08–4.22 Å
Si ×3; neighbours 3 I at 2.65 Å
I ×9; neighbours 1 Si at 2.65 Å, 4 Cs at 4.08–4.22 Å
Volume 200.6 Å³ per formula unit, formation energy -0.818 eV/atom
Same arrangement of atoms: CsGeI3, CsGeBr3

NClO
Space group P2_1/c (No. 14), 12 atoms in the conventional cell
Cell: a = 6.502 Å, b = 5.812 Å, c = 7.394 Å, β = 122.77 °
N ×4; neighbours 1 O at 1.11 Å
Cl ×4
O ×4; neighbours 1 N at 1.11 Å
Volume 58.7 Å³ per formula unit, formation energy 0.045 eV/atom

KTeIO9
Space group Pna2_1 (No. 33), 48 atoms in the conventional cell
Cell: a = 8.147 Å, b = 14.132 Å, c = 6.621 Å
K ×4; neighbours 10 O at 2.70–3.54 Å
Te ×4; neighbours 5 O at 1.79–2.05 Å, 1 I at 3.13 Å
I ×4; neighbours 4 O at 1.78–2.13 Å, 1 Te at 3.13 Å
O ×4; neighbours 1 Te at 1.92 Å, 1 I at 2.13 Å, 1 K at 2.85 Å
O ×4; neighbours 1 O at 1.20 Å, 2 K at 2.99–3.54 Å
O ×4; neighbours 1 Te at 1.79 Å, 1 K at 2.71 Å
O ×4; neighbours 1 Te at 1.79 Å, 1 K at 2.70 Å
O ×4; neighbours 1 O at 1.20 Å, 1 K at 2.80 Å
O ×4; neighbours 1 O at 1.43 Å, 1 Te at 2.05 Å, 1 K at 3.00 Å
O ×4; neighbours 1 I at 1.90 Å, 1 Te at 2.02 Å
O ×4; neighbours 1 I at 1.78 Å, 1 K at 2.70 Å
O ×4; neighbours 1 O at 1.43 Å, 1 I at 2.01 Å, 2 K at 2.95–3.11 Å
Volume 190.6 Å³ per formula unit, formation energy -0.524 eV/atom

ReB
Space group I4_1/amd (No. 141), 32 atoms in the conventional cell
Cell: a = 10.142 Å, c = 4.226 Å
Re ×16; neighbours 5 B at 2.16–2.25 Å, 6 Re at 2.59–2.88 Å
B ×16; neighbours 1 B at 1.76 Å, 5 Re at 2.16–2.25 Å
Volume 27.2 Å³ per formula unit, formation energy 0.154 eV/atom

NiN6I6
Space group C2 (No. 5), 52 atoms in the conventional cell
Cell: a = 17.091 Å, b = 13.324 Å, c = 5.387 Å, β = 107.21 °
Ni ×4; neighbours 6 N at 1.94–1.98 Å
I ×2; neighbours 2 I at 3.13 Å
I ×2; neighbours 2 I at 3.12 Å
I ×4; neighbours 2 N at 2.03–2.08 Å, 1 I at 3.12 Å
I ×4; neighbours 2 N at 2.02–2.07 Å, 1 I at 3.13 Å
I ×4; neighbours 3 N at 2.00–2.25 Å, 1 I at 3.31 Å
I ×4; neighbours 4 N at 1.99–2.49 Å, 1 I at 3.31 Å
I ×4; neighbours 2 I at 2.81–2.83 Å
N ×4; neighbours 1 Ni at 1.94 Å, 2 I at 2.03–2.26 Å
N ×4; neighbours 1 Ni at 1.95 Å, 2 I at 2.02–2.25 Å
N ×4; neighbours 1 Ni at 1.96 Å, 1 I at 1.99 Å
N ×4; neighbours 1 Ni at 1.97 Å, 2 I at 2.00–2.49 Å
N ×4; neighbours 1 Ni at 1.95 Å, 2 I at 2.08–2.20 Å
N ×4; neighbours 1 Ni at 1.98 Å, 2 I at 2.07–2.19 Å
Volume 292.9 Å³ per formula unit, formation energy 1.481 eV/atom

Sr2CuH2Se4O12
Space group P-1 (No. 2), 21 atoms in the conventional cell
Cell: a = 5.249 Å, b = 6.910 Å, c = 9.013 Å, α = 67.66 °, β = 75.28 °, γ = 80.19 °
Sr ×2; neighbours 9 O at 2.53–2.89 Å
Cu ×1; neighbours 4 O at 1.93–1.96 Å
H ×2; neighbours 1 O at 0.99 Å
Se ×2; neighbours 3 O at 1.65–1.80 Å
Se ×2; neighbours 3 O at 1.67–1.73 Å
O ×2; neighbours 1 Se at 1.65 Å, 1 Sr at 2.65 Å
O ×2; neighbours 1 H at 0.99 Å, 1 Se at 1.80 Å, 1 Sr at 2.70 Å
O ×2; neighbours 1 Se at 1.66 Å, 2 Sr at 2.54–2.56 Å
O ×2; neighbours 1 Se at 1.67 Å, 3 Sr at 2.53–2.89 Å
O ×2; neighbours 1 Se at 1.71 Å, 1 Cu at 1.93 Å, 1 Sr at 2.63 Å
O ×2; neighbours 1 Se at 1.73 Å, 1 Cu at 1.96 Å, 1 Sr at 2.66 Å
Volume 291.4 Å³ per formula unit, formation energy -1.551 eV/atom

* * *

## Relaxed crystal structures (±0.05 eV per atom)

### Rb2NaCeCl6
Space group Fm-3m (No. 225), 40 atoms in the conventional cell
Cell: a = 10.762 Å
Rb ×8; neighbours 12 Cl at 3.81 Å
Na ×4; neighbours 6 Cl at 2.67 Å
Ce ×4; neighbours 6 Cl at 2.71 Å
Cl ×24; neighbours 1 Na at 2.67 Å, 1 Ce at 2.71 Å, 4 Rb at 3.81 Å
Volume 311.7 Å³ per formula unit, formation energy −24.05 eV per formula unit

### PrFeSi2
Space group Cmcm (No. 63), 16 atoms in the conventional cell
Cell: a = 4.093 Å, b = 16.813 Å, c = 4.014 Å
Pr ×4; neighbours 11 Si at 3.09–3.49 Å, 4 Fe at 3.15–3.16 Å, 6 Pr at 4.01–4.10 Å
Fe ×4; neighbours 4 Si at 2.27–2.31 Å, 4 Fe at 2.87 Å, 4 Pr at 3.15–3.16 Å
Si ×4; neighbours 4 Fe at 2.27–2.31 Å, 1 Si at 2.50 Å, 5 Pr at 3.17–3.49 Å
Si ×4; neighbours 3 Si at 2.37–2.50 Å, 6 Pr at 3.09–3.16 Å
Volume 69.0 Å³ per formula unit, formation energy −2.68 eV per formula unit

### MgMn6O7F5
Space group P1 (No. 1), 19 atoms in the conventional cell
Cell: a = 5.620 Å, b = 5.746 Å, c = 7.627 Å, α = 108.19 °, β = 94.07 °, γ = 112.84 °
Mg ×1; neighbours 3 F at 1.87–2.14 Å, 3 O at 2.01–2.13 Å
Mn ×1; neighbours 4 O at 1.89–2.09 Å, 1 F at 2.02 Å
Mn ×1; neighbours 4 O at 1.84–1.99 Å, 2 F at 2.07–2.14 Å
Mn ×1; neighbours 4 O at 1.80–2.07 Å, 1 F at 2.16 Å
Mn ×1; neighbours 4 O at 2.08–2.31 Å, 1 F at 2.17 Å
Mn ×1; neighbours 3 O at 1.88–1.92 Å, 2 F at 1.97–2.02 Å
Mn ×1; neighbours 3 O at 1.85–2.01 Å, 3 F at 2.01–2.11 Å
O ×1; neighbours 3 Mn at 1.90–1.99 Å, 1 Mg at 2.02 Å
O ×1; neighbours 3 Mn at 1.85–2.08 Å
O ×1; neighbours 4 Mn at 1.93–2.31 Å
O ×1; neighbours 2 Mn at 1.80–1.84 Å
O ×1; neighbours 3 Mn at 1.88–2.16 Å, 1 Mg at 2.01 Å
O ×1; neighbours 3 Mn at 1.92–1.97 Å, 1 Mg at 2.13 Å
O ×1; neighbours 4 Mn at 1.89–2.13 Å
F ×1; neighbours 3 Mn at 2.02–2.17 Å
F ×1; neighbours 2 Mn at 1.97–2.01 Å
F ×1; neighbours 1 Mg at 1.87 Å, 1 Mn at 2.07 Å
F ×1; neighbours 1 Mg at 1.92 Å, 2 Mn at 2.11–2.14 Å
F ×1; neighbours 2 Mn at 2.02–2.11 Å, 1 Mg at 2.14 Å
Volume 210.4 Å³ per formula unit, formation energy −44.90 eV per formula unit

### Mg2LaY
Space group Fm-3m (No. 225), 16 atoms in the conventional cell
Cell: a = 7.742 Å
La ×4; neighbours 8 Mg at 3.35 Å, 6 Y at 3.87 Å
Y ×4; neighbours 8 Mg at 3.35 Å, 6 La at 3.87 Å
Mg ×8; neighbours 4 Y at 3.35 Å, 4 La at 3.35 Å
Volume 116.0 Å³ per formula unit, formation energy −0.53 eV per formula unit

### PbSc2S4
Space group Pnma (No. 62), 28 atoms in the conventional cell
Cell: a = 11.617 Å, b = 3.739 Å, c = 13.639 Å
Sc ×4; neighbours 6 S at 2.54–2.60 Å
Sc ×4; neighbours 6 S at 2.55–2.63 Å
Pb ×4; neighbours 8 S at 3.02–3.24 Å
S ×4; neighbours 3 Sc at 2.54–2.58 Å, 2 Pb at 3.02 Å
S ×4; neighbours 3 Sc at 2.55–2.57 Å, 2 Pb at 3.05–3.24 Å
S ×4; neighbours 3 Sc at 2.56–2.58 Å, 2 Pb at 3.02 Å
S ×4; neighbours 3 Sc at 2.60–2.63 Å, 2 Pb at 3.02 Å
Volume 148.1 Å³ per formula unit, formation energy −12.16 eV per formula unit

### Li9Co5Mn2O16
Space group P1 (No. 1), 32 atoms in the conventional cell
Cell: a = 5.606 Å, b = 5.655 Å, c = 9.529 Å, α = 80.71 °, β = 81.51 °, γ = 60.64 °
Li ×1; neighbours 6 O at 2.02–2.18 Å
Li ×1; neighbours 6 O at 1.96–2.38 Å
Li ×1; neighbours 6 O at 1.97–2.25 Å
Li ×1; neighbours 6 O at 1.92–2.27 Å
Li ×1; neighbours 6 O at 1.99–2.19 Å
Li ×1; neighbours 6 O at 1.96–2.33 Å
Li ×1; neighbours 6 O at 1.92–2.30 Å
Li ×1; neighbours 6 O at 1.97–2.38 Å
Li ×1; neighbours 6 O at 1.99–2.03 Å
Mn ×1; neighbours 6 O at 1.88–1.92 Å
Mn ×1; neighbours 6 O at 1.91–2.11 Å
Co ×1; neighbours 6 O at 1.90–1.92 Å
Co ×1; neighbours 6 O at 1.91–1.93 Å
Co ×1; neighbours 6 O at 1.88–1.92 Å
Co ×1; neighbours 6 O at 1.91 Å
Co ×1; neighbours 6 O at 1.90–1.93 Å
O ×1; neighbours 2 Mn at 1.88–2.11 Å, 1 Co at 1.91 Å, 3 Li at 2.07–2.25 Å
O ×1; neighbours 2 Co at 1.90 Å, 4 Li at 1.92–2.00 Å
O ×1; neighbours 2 Mn at 1.92–1.94 Å, 1 Co at 1.93 Å, 3 Li at 2.13–2.25 Å
O ×1; neighbours 1 Mn at 1.91 Å, 2 Co at 1.92 Å, 3 Li at 2.18–2.27 Å
O ×1; neighbours 3 Co at 1.92 Å, 3 Li at 2.02–2.08 Å
O ×1; neighbours 1 Mn at 1.91 Å, 2 Co at 1.92 Å, 3 Li at 2.19–2.33 Å
O ×1; neighbours 2 Co at 1.89 Å, 4 Li at 1.92–2.03 Å
O ×1; neighbours 2 Co at 1.90 Å, 4 Li at 1.92–2.00 Å
O ×1; neighbours 2 Co at 1.90 Å, 4 Li at 1.92–2.05 Å
O ×1; neighbours 1 Mn at 1.91 Å, 2 Co at 1.91 Å, 3 Li at 2.18–2.38 Å
O ×1; neighbours 3 Co at 1.92 Å, 3 Li at 2.01–2.04 Å
O ×1; neighbours 2 Co at 1.88–1.90 Å, 4 Li at 1.93–2.02 Å
O ×1; neighbours 2 Mn at 1.90–2.11 Å, 1 Co at 1.93 Å, 3 Li at 2.05–2.14 Å
O ×1; neighbours 2 Co at 1.91 Å, 4 Li at 1.92–2.01 Å
O ×1; neighbours 1 Mn at 1.91 Å, 2 Co at 1.92 Å, 3 Li at 2.21–2.30 Å
O ×1; neighbours 2 Mn at 1.91–1.94 Å, 1 Co at 1.92 Å, 3 Li at 2.16–2.38 Å
Volume 259.0 Å³ per formula unit, formation energy −59.28 eV per formula unit